Crystal structures (computed, from a machine-learned potential, ±5 kJ/mol per atom)

### Na3GaTiSiP2O12
Space group Cc (No. 9), 80 atoms in the conventional cell
Cell: a = 15.058 Å, b = 8.684 Å, c = 8.793 Å, β = 125.21 °
Na ×4 at 0.2552 0.7259 0.9937
Na ×4 at 0.0036 0.6138 0.7564
Na ×4 at 0.6745 0.4345 0.2257
Ti ×4 at 0.3980 0.2565 0.9446
Ga ×4 at 0.1034 0.7370 0.5570
Si ×4 at 0.1437 0.3980 0.7439
P ×4 at 0.0020 0.9627 0.7670
P ×4 at 0.3551 0.8904 0.7592
O ×4 at 0.1485 0.5816 0.7350
O ×4 at 0.3493 0.0686 0.7640
O ×4 at 0.9416 0.0687 0.5937
O ×4 at 0.0623 0.0599 0.9426
O ×4 at 0.2518 0.8281 0.7289
O ×4 at 0.2484 0.3100 0.7744
O ×4 at 0.8653 0.3588 0.5965
O ×4 at 0.1266 0.3650 0.9030
O ×4 at 0.4513 0.8261 0.9421
O ×4 at 0.0390 0.3213 0.5510
O ×4 at 0.0845 0.8633 0.7640
O ×4 at 0.9158 0.8601 0.7571
Volume 234.8 Å³ per formula unit, formation energy -5199 kJ/mol

---

### CuCrZrS4
Space group P1 (No. 1), 28 atoms in the conventional cell
Cell: a = 6.216 Å, b = 7.191 Å, c = 11.896 Å, α = 90.43 °, β = 100.73 °, γ = 90.44 °
Zr ×1 at 0.7975 0.2193 0.7226
Zr ×1 at 0.9935 0.7035 0.2613
Zr ×1 at 0.3981 0.9430 0.9997
Zr ×1 at 0.5010 0.4320 0.2683
Cr ×1 at 0.8975 0.2024 0.0133
Cr ×1 at 0.2936 0.4538 0.7478
Cr ×1 at 0.4780 0.9514 0.2633
Cr ×1 at 0.3068 0.9427 0.7369
Cu ×1 at 0.7769 0.6874 0.6380
Cu ×1 at 0.0443 0.1901 0.4300
Cu ×1 at 0.8459 0.6952 0.8769
Cu ×1 at 0.4017 0.3948 0.0077
S ×1 at 0.0297 0.4291 0.8883
S ×1 at 0.2836 0.7059 0.1324
S ×1 at 0.0160 0.9727 0.8792
S ×1 at 0.2592 0.1856 0.1314
S ×1 at 0.6728 0.1829 0.3807
S ×1 at 0.1265 0.6948 0.6354
S ×1 at 0.6885 0.7138 0.3725
S ×1 at 0.1213 0.1971 0.6306
S ×1 at 0.5844 0.9508 0.6326
S ×1 at 0.2137 0.9393 0.3759
S ×1 at 0.5507 0.4468 0.6263
S ×1 at 0.1880 0.4519 0.3681
S ×1 at 0.7615 0.9636 0.1278
S ×1 at 0.5297 0.1954 0.8740
S ×1 at 0.7586 0.4535 0.1151
S ×1 at 0.4811 0.7015 0.8641
Volume 130.6 Å³ per formula unit, formation energy -701 kJ/mol

---

### Li2VPO5
Space group P1 (No. 1), 36 atoms in the conventional cell
Cell: a = 7.106 Å, b = 7.169 Å, c = 7.738 Å, α = 90.47 °, β = 90.33 °, γ = 116.59 °
Li ×1 at 0.1624 0.7280 0.5639
Li ×1 at 0.8649 0.8832 0.9570
Li ×1 at 0.3650 0.5277 0.6793
Li ×1 at 0.1609 0.4185 0.0541
Li ×1 at 0.5592 0.5197 0.0048
Li ×1 at 0.2766 0.1378 0.0603
Li ×1 at 0.8579 0.3647 0.4434
Li ×1 at 0.5202 0.0193 0.4851
V ×1 at 0.5043 0.7502 0.2539
V ×1 at 0.0039 0.7525 0.2471
V ×1 at 0.9910 0.2342 0.7416
V ×1 at 0.5047 0.2449 0.7490
P ×1 at 0.2481 0.7683 0.8871
P ×1 at 0.7594 0.7303 0.6110
P ×1 at 0.2499 0.2641 0.3849
P ×1 at 0.7550 0.2286 0.1117
O ×1 at 0.1204 0.8432 0.0013
O ×1 at 0.3521 0.9290 0.7444
O ×1 at 0.2677 0.7776 0.3410
O ×1 at 0.4013 0.7229 0.9981
O ×1 at 0.5818 0.7512 0.5129
O ×1 at 0.1136 0.5651 0.7858
O ×1 at 0.9062 0.9323 0.7041
O ×1 at 0.7436 0.7299 0.1576
O ×1 at 0.1258 0.3407 0.5052
O ×1 at 0.6523 0.5677 0.7537
O ×1 at 0.3477 0.4268 0.2397
O ×1 at 0.8848 0.6567 0.4918
O ×1 at 0.2689 0.2878 0.8463
O ×1 at 0.1118 0.0636 0.2869
O ×1 at 0.9137 0.4391 0.1908
O ×1 at 0.4193 0.2430 0.4934
O ×1 at 0.5795 0.2511 0.0106
O ×1 at 0.7409 0.2274 0.6540
O ×1 at 0.6641 0.0753 0.2596
O ×1 at 0.8832 0.1605 0.9897
Volume 88.1 Å³ per formula unit, formation energy -2237 kJ/mol

---

### Au3In
Space group P-6m2 (No. 187), 4 atoms in the conventional cell
Cell: a = 3.030 Å, c = 8.999 Å
In ×1 at 0.3333 0.6667 0.5000
Au ×1 at 0.3333 0.6667 0.0000
Au ×2 at 0.0000 0.0000 0.7510
Volume 71.6 Å³ per formula unit, formation energy 1 kJ/mol

---

### Cs2HgMoF6
Space group I4/mmm (No. 139), 20 atoms in the conventional cell
Cell: a = 6.789 Å, c = 9.792 Å
Cs ×4 at 0.5000 0.0000 0.2500
Hg ×2 at 0.0000 0.0000 0.5000
Mo ×2 at 0.0000 0.0000 0.0000
F ×8 at 0.7005 0.2995 0.5000
F ×4 at 0.0000 0.0000 0.2031
Volume 225.7 Å³ per formula unit, formation energy -2384 kJ/mol

---

### Zr2N2O
Space group P1 (No. 1), 40 atoms in the conventional cell
Cell: a = 8.563 Å, b = 8.641 Å, c = 8.745 Å, α = 61.38 °, β = 76.85 °, γ = 60.41 °
Zr ×1 at 0.7361 0.7592 0.2235
Zr ×1 at 0.5398 0.9483 0.4672
Zr ×1 at 0.7088 0.0120 0.7362
Zr ×1 at 0.9973 0.6934 0.5154
Zr ×1 at 0.7666 0.4725 0.7773
Zr ×1 at 0.4971 0.7273 0.9997
Zr ×1 at 0.0361 0.5489 0.9897
Zr ×1 at 0.9690 0.9836 0.9844
Zr ×1 at 0.2565 0.7802 0.7023
Zr ×1 at 0.7372 0.2364 0.2923
Zr ×1 at 0.5301 0.4967 0.5354
Zr ×1 at 0.4976 0.2871 0.0090
Zr ×1 at 0.0146 0.2777 0.4747
Zr ×1 at 0.2866 0.5152 0.2686
Zr ×1 at 0.2212 0.0072 0.2570
Zr ×1 at 0.2348 0.2167 0.8019
N ×1 at 0.9935 0.5096 0.7801
N ×1 at 0.2497 0.0364 0.4850
N ×1 at 0.4658 0.9755 0.7305
N ×1 at 0.9922 0.8555 0.8231
N ×1 at 0.7294 0.6135 0.5043
N ×1 at 0.5219 0.5343 0.2806
N ×1 at 0.9772 0.2475 0.2367
N ×1 at 0.2947 0.5754 0.9986
N ×1 at 0.7278 0.7579 0.9895
N ×1 at 0.2266 0.9438 0.0394
N ×1 at 0.0035 0.7047 0.2420
N ×1 at 0.7300 0.0294 0.1703
N ×1 at 0.7755 0.9501 0.5182
N ×1 at 0.0148 0.5260 0.2461
N ×1 at 0.2338 0.7223 0.4852
N ×1 at 0.5074 0.7797 0.7379
O ×1 at 0.4610 0.2429 0.2913
O ×1 at 0.7710 0.2475 0.5266
O ×1 at 0.0122 0.2090 0.7508
O ×1 at 0.2665 0.2554 0.0205
O ×1 at 0.7208 0.2282 0.8399
O ×1 at 0.6602 0.4230 0.0226
O ×1 at 0.4595 0.2755 0.7248
O ×1 at 0.1754 0.3943 0.5213
Volume 61.7 Å³ per formula unit, formation energy -970 kJ/mol

---

### SrBe2B2O6
Space group P2_1/c (No. 14), 44 atoms in the conventional cell
Cell: a = 9.213 Å, b = 4.471 Å, c = 11.731 Å, β = 114.58 °
Sr ×4 at 0.7714 0.5239 0.3434
Be ×4 at 0.0909 0.5652 0.3075
Be ×4 at 0.4218 0.5966 0.0480
B ×4 at 0.5960 0.4382 0.6453
B ×4 at 0.1308 0.0960 0.4249
O ×4 at 0.7527 0.9904 0.2127
O ×4 at 0.9385 0.0761 0.6829
O ×4 at 0.5619 0.3392 0.0877
O ×4 at 0.4783 0.8736 0.1414
O ×4 at 0.9229 0.8836 0.0786
O ×4 at 0.2471 0.5097 0.0326
Volume 109.9 Å³ per formula unit, formation energy -3275 kJ/mol

---

### GaAs
Space group P1 (No. 1), 100 atoms in the conventional cell
Cell: a = 12.456 Å, b = 13.361 Å, c = 13.606 Å, α = 86.75 °, β = 89.28 °, γ = 88.42 °
Ga: neighbours 1 to 4 As at 2.38–3.01 Å, 0 to 4 Ga at 2.44–3.02 Å
As: neighbours 0 to 3 As at 2.42–2.55 Å, 0 to 6 Ga at 2.38–3.01 Å
Volume 45.2 Å³ per formula unit, formation energy -2 kJ/mol

---

Crystal structures (±1.2 kcal/mol per atom)

Ta3Co5B2
Space group P4/mbm (No. 127), 20 atoms in the conventional cell
Cell: a = 8.358 Å, c = 3.258 Å
Ta ×2 at 0.0000 0.0000 0.0000; neighbours 8 Co at 2.53 Å, 6 Ta at 3.09–3.26 Å
Ta ×4 at 0.3260 0.8260 0.0000; neighbours 3 B at 2.44–2.50 Å, 10 Co at 2.62–2.76 Å, 5 Ta at 3.09–4.11 Å
Co ×2 at 0.0000 0.5000 0.5000; neighbours 4 B at 2.16 Å, 6 Co at 2.41–3.26 Å, 4 Ta at 2.62 Å
Co ×8 at 0.2200 0.0700 0.5000; neighbours 2 B at 2.15 Å, 6 Co at 2.41–3.26 Å, 6 Ta at 2.53–2.76 Å
B ×4 at 0.1197 0.6197 0.0000; neighbours 6 Co at 2.15 Å, 3 Ta at 2.44–2.50 Å
Volume 113.8 Å³ per formula unit, formation energy -90 kcal/mol

---

TiH12C2N6F6
Space group C2/m (No. 12), 54 atoms in the conventional cell
Cell: a = 12.804 Å, b = 7.328 Å, c = 6.048 Å, β = 114.71 °
Ti ×2 at 0.5000 0.0000 0.0000; neighbours 6 F at 1.86 Å
H ×8 at 0.3554 0.1585 0.2698; neighbours 1 N at 1.01 Å
H ×8 at 0.2359 0.2764 0.2596; neighbours 1 N at 1.01 Å
H ×8 at 0.0794 0.1185 0.2614; neighbours 1 N at 1.01 Å
C ×4 at 0.2736 0.5000 0.7226; neighbours 3 N at 1.33 Å
N ×8 at 0.2787 0.1571 0.2808; neighbours 2 H at 1.01 Å, 1 C at 1.33 Å
N ×4 at 0.1227 0.0000 0.2784; neighbours 2 H at 1.01 Å, 1 C at 1.33 Å
F ×4 at 0.3410 0.0000 0.8229; neighbours 1 Ti at 1.86 Å
F ×8 at 0.4847 0.8197 0.2019; neighbours 1 Ti at 1.86 Å
Volume 257.7 Å³ per formula unit, formation energy -709 kcal/mol

---

H2O
Space group P4_2nm (No. 102), 6 atoms in the conventional cell
Cell: a = 3.454 Å, c = 3.203 Å
H ×4 at 0.6583 0.6583 0.6749; neighbours 1 O at 0.97 Å
O ×2 at 0.0000 0.0000 0.9897; neighbours 2 H at 0.97 Å
Volume 19.1 Å³ per formula unit, formation energy -76 kcal/mol